Relaxed crystal structure (calculated, ±5 kJ/mol per atom)

EuMn2P2
Space group P-3m1 (No. 164), 5 atoms in the conventional cell
Cell: a = 4.146 Å, c = 6.994 Å
Eu ×1 at 0.0000 0.0000 0.0000; neighbours 6 P at 3.04 Å, 6 Mn at 3.56 Å, 6 Eu at 4.15 Å
Mn ×2 at 0.6667 0.3333 0.6226; neighbours 4 P at 2.48–2.51 Å, 3 Mn at 2.94 Å, 3 Eu at 3.56 Å
P ×2 at 0.6667 0.3333 0.2675; neighbours 4 Mn at 2.48–2.51 Å, 3 Eu at 3.04 Å
Volume 104.1 Å³ per formula unit, formation energy -430 kJ/mol